# Relaxed crystal structure (calculated, machine-learned potential, ±0.03 eV/atom)

Li7Fe4P8O28
Space group P1 (No. 1), 94 atoms in the conventional cell
Cell: a = 9.702 Å, b = 9.708 Å, c = 10.934 Å, α = 89.52 °, β = 78.06 °, γ = 89.68 °
Li: neighbours 4 to 5 O at 1.80–2.41 Å
Fe: neighbours 5 to 6 O at 1.90–2.27 Å
P: neighbours 4 O at 1.47–1.61 Å
O: neighbours 1 to 2 P at 1.47–1.61 Å, 0 to 2 Li at 1.80–2.41 Å, 0 to 2 Fe at 1.90–2.27 Å
Volume 503.8 Å³ per formula unit, formation energy −2.445 eV/atom